# Solid-state reactions, energies at 0 K (computed, from a machine-learned potential)

2 GaBr3 + Sc2Te3 -> Ga2Te3 + 2 ScBr3   -44 ± 9 kcal/mol
6 LiBr + Lu2O3 -> 3 Li2O + 2 LuBr3   154 ± 7 kcal/mol

2 CsBr + MgTe -> Cs2Te + MgBr2   34 ± 4 kcal/mol
Na2O + MgCl2 -> 2 NaCl + MgO   -89 ± 2 kcal/mol
KBr + CsF -> KF + CsBr   -6 ± 0.7 kcal/mol

3 Cs2S + 2 GdBr3 → 6 CsBr + Gd2S3   -851 ± 40 kJ/mol
2 Na2O + ZrS2 → 2 Na2S + ZrO2   -511 ± 20 kJ/mol
La2S3 + 2 GdCl3 → 2 LaCl3 + Gd2S3   -74 ± 30 kJ/mol
2 AgI + ZnBr2 → 2 AgBr + ZnI2   40 ± 5 kJ/mol

3 AgBr + GdN ⟶ Ag3N + GdBr3   127 ± 30 kJ/mol
3 Na2O + Lu2Te3 ⟶ 3 Na2Te + Lu2O3   -879 ± 40 kJ/mol
3 Rb2O + 2 NdBr3 ⟶ 6 RbBr + Nd2O3   -1483 ± 30 kJ/mol
Ga2Se3 + Sc2Te3 ⟶ Ga2Te3 + Sc2Se3   -99 ± 30 kJ/mol